## K3HS2O8 polymorphs (computed, ±7 meV/atom)

a) Cm, 190.7 Å³ per formula unit, relative energy 1 meV/atom; a = 9.685 Å, b = 5.582 Å, c = 7.724 Å, β = 114.0 °
   K: 10 to 11 O at 2.69–3.53 Å
   H: 1 O at 1.03 Å
   S: 4 O at 1.44–1.58 Å
   O: 1 S at 1.44–1.58 Å, 3 to 4 K at 2.69–3.53 Å, 0 to 1 H at 1.03 Å
b) C2, 191.6 Å³ per formula unit, relative energy 0 meV/atom; a = 14.469 Å, b = 5.626 Å, c = 9.667 Å, β = 103.1 °
   K: 10 to 12 O at 2.66–3.53 Å
   H: 1 O at 1.03 Å
   S: 4 O at 1.45–1.57 Å
   O: 1 S at 1.45–1.57 Å, 3 to 4 K at 2.66–3.53 Å, 0 to 1 H at 1.03 Å

## Crystal structures (±0.05 eV/atom)

K3HS2O8
Space group C2 (No. 5), 56 atoms in the conventional cell
Cell: a = 14.469 Å, b = 5.626 Å, c = 9.667 Å, β = 103.12 °
K ×2 at 0.5000 0.2407 0.0000; neighbours 10 O at 2.69–3.11 Å
K ×2 at 0.5000 0.7415 0.5000; neighbours 12 O at 2.66–3.53 Å
K ×4 at 0.1902 0.2308 0.9061; neighbours 10 O at 2.80–3.26 Å
K ×4 at 0.3025 0.2626 0.6027; neighbours 10 O at 2.72–3.12 Å
H ×4 at 0.0017 0.5397 0.2672; neighbours 1 O at 1.03 Å
S ×4 at 0.3810 0.2276 0.2893; neighbours 4 O at 1.45–1.57 Å
S ×4 at 0.1137 0.2675 0.2127; neighbours 4 O at 1.46–1.50 Å
O ×4 at 0.3469 0.0177 0.3498; neighbours 1 S at 1.45 Å, 4 K at 2.72–3.00 Å
O ×4 at 0.1539 0.4715 0.1511; neighbours 1 S at 1.47 Å, 4 K at 2.81–2.88 Å
O ×4 at 0.3674 0.4461 0.3608; neighbours 1 S at 1.45 Å, 4 K at 2.66–3.12 Å
O ×4 at 0.1305 0.0453 0.1434; neighbours 1 S at 1.46 Å, 4 K at 2.69–3.26 Å
O ×4 at 0.4913 0.8090 0.8089; neighbours 1 S at 1.50 Å, 3 K at 2.85–3.04 Å
O ×4 at 0.0081 0.6960 0.6825; neighbours 1 H at 1.03 Å, 1 S at 1.57 Å, 4 K at 2.92–3.53 Å
O ×4 at 0.3468 0.7558 0.6329; neighbours 1 S at 1.47 Å, 4 K at 2.76–2.92 Å
O ×4 at 0.1521 0.7388 0.8642; neighbours 1 S at 1.45 Å, 4 K at 2.80–2.92 Å
Volume 191.6 Å³ per formula unit, formation energy -1.955 eV/atom

TaPtGa
Space group F-43m (No. 216), 12 atoms in the conventional cell
Cell: a = 6.077 Å
Ta ×4 at 0.7500 0.2500 0.7500; neighbours 4 Ga at 2.63 Å, 4 Pt at 2.63 Å
Ga ×4 at 0.5000 0.0000 0.5000; neighbours 4 Ta at 2.63 Å, 6 Pt at 3.04 Å
Pt ×4 at 0.5000 0.5000 0.5000; neighbours 4 Ta at 2.63 Å, 6 Ga at 3.04 Å
Volume 56.1 Å³ per formula unit, formation energy 0.039 eV/atom

ErNiAl4
Space group Cmcm (No. 63), 24 atoms in the conventional cell
Cell: a = 4.030 Å, b = 15.278 Å, c = 6.545 Å
Er ×4 at 0.5000 0.6183 0.7500; neighbours 13 Al at 2.96–3.34 Å, 4 Ni at 3.12–3.66 Å, 2 Er at 4.03 Å
Al ×4 at 0.5000 0.0000 0.5000; neighbours 6 Al at 2.84–2.89 Å, 4 Er at 3.16 Å
Al ×4 at 0.0000 0.9246 0.7500; neighbours 1 Ni at 2.30 Å, 8 Al at 2.84–2.95 Å, 3 Er at 2.96–3.34 Å
Al ×8 at 0.5000 0.8120 0.5518; neighbours 3 Ni at 2.37–2.47 Å, 6 Al at 2.59–2.95 Å, 3 Er at 3.02–3.23 Å
Ni ×4 at 0.0000 0.7739 0.7500; neighbours 7 Al at 2.30–2.47 Å, 4 Er at 3.12–3.66 Å
Volume 100.8 Å³ per formula unit, formation energy -0.574 eV/atom

LiTm2In
Space group Fm-3m (No. 225), 16 atoms in the conventional cell
Cell: a = 7.312 Å
Li ×4 at 0.0000 0.0000 0.0000; neighbours 8 Tm at 3.17 Å
Tm ×8 at 0.7500 0.2500 0.7500; neighbours 4 In at 3.17 Å, 4 Li at 3.17 Å, 6 Tm at 3.66 Å
In ×4 at 0.0000 0.5000 0.0000; neighbours 8 Tm at 3.17 Å
Volume 97.7 Å³ per formula unit, formation energy -0.310 eV/atom

## Crystal structures (±1.2 kcal/mol per atom)

K2ZnH12S2O14
Space group P2_1/c (No. 14), 62 atoms in the conventional cell
Cell: a = 6.111 Å, b = 12.057 Å, c = 8.926 Å, β = 104.28 °
K ×4 at 0.1562 0.1596 0.3645; neighbours 8 O at 2.70–3.29 Å
Zn ×2 at 0.5000 0.5000 0.5000; neighbours 6 O at 2.02–2.13 Å
H ×4 at 0.1674 0.6452 0.4731; neighbours 1 O at 0.98 Å
H ×4 at 0.1591 0.5587 0.6023; neighbours 1 O at 0.98 Å
H ×4 at 0.5722 0.3978 0.7695; neighbours 1 O at 0.98 Å
H ×4 at 0.4071 0.3768 0.2441; neighbours 1 O at 0.98 Å
H ×4 at 0.1780 0.4141 0.2780; neighbours 1 O at 0.98 Å
H ×4 at 0.4998 0.8075 0.8583; neighbours 1 O at 0.98 Å
S ×4 at 0.2233 0.8676 0.4143; neighbours 4 O at 1.47 Å
O ×4 at 0.6695 0.6119 0.6732; neighbours 2 H at 0.98 Å, 1 Zn at 2.12 Å, 1 K at 3.00 Å
O ×4 at 0.4637 0.1177 0.1704; neighbours 2 H at 0.98 Å, 1 Zn at 2.13 Å, 1 K at 2.90 Å
O ×4 at 0.1987 0.9325 0.0033; neighbours 2 H at 0.98 Å, 1 Zn at 2.02 Å
O ×4 at 0.5519 0.3306 0.1008; neighbours 1 S at 1.48 Å, 1 K at 2.79 Å
O ×4 at 0.8799 0.4429 0.2143; neighbours 1 S at 1.48 Å, 1 K at 2.70 Å
O ×4 at 0.7555 0.4261 0.9386; neighbours 1 S at 1.47 Å, 2 K at 2.88–3.29 Å
O ×4 at 0.0735 0.7703 0.4071; neighbours 1 S at 1.48 Å, 2 K at 2.82–2.87 Å
Volume 318.7 Å³ per formula unit, formation energy -1062 kcal/mol

K2ZnH12S2O14
Space group P2_1/c (No. 14), 62 atoms in the conventional cell
Cell: a = 7.190 Å, b = 12.867 Å, c = 9.693 Å, β = 122.93 °
K ×4 at 0.2773 0.7028 0.3274; neighbours 8 O at 2.69–3.34 Å
Zn ×2 at 0.5000 0.5000 0.0000; neighbours 4 O at 1.93–2.02 Å
H ×4 at 0.2195 0.1348 0.2375; neighbours 1 O at 0.99 Å
H ×4 at 0.2444 0.1934 0.5576; neighbours 1 O at 0.98 Å
H ×4 at 0.6178 0.8902 0.2226; neighbours 1 O at 0.98 Å
H ×4 at 0.7900 0.0133 0.3578; neighbours 1 O at 0.98 Å
H ×4 at 0.0604 0.0270 0.6964; neighbours 1 O at 0.97 Å
H ×4 at 0.5632 0.7728 0.1802; neighbours 1 O at 0.97 Å
S ×4 at 0.1350 0.1492 0.9910; neighbours 2 O at 1.63 Å
O ×4 at 0.7886 0.9969 0.2581; neighbours 2 H at 0.97 Å, 1 K at 2.74 Å
O ×4 at 0.4594 0.1689 0.7664; neighbours 2 H at 0.97 Å, 2 K at 3.00–3.34 Å
O ×4 at 0.7686 0.4547 0.0182; neighbours 1 O at 1.45 Å, 1 Zn at 1.93 Å
O ×4 at 0.6862 0.3519 0.9527; neighbours 2 O at 1.45 Å, 2 K at 2.77–2.95 Å
O ×4 at 0.9227 0.8704 0.8698; neighbours 1 H at 0.99 Å, 1 S at 1.63 Å, 1 K at 2.95 Å
O ×4 at 0.5340 0.8501 0.5735; neighbours 1 O at 1.46 Å, 1 Zn at 2.02 Å, 1 K at 2.81 Å
O ×4 at 0.1100 0.2247 0.4638; neighbours 1 H at 0.98 Å, 1 S at 1.64 Å, 1 K at 2.69 Å
Volume 376.3 Å³ per formula unit, formation energy -669 kcal/mol

K2H5SbO6
Space group P-1 (No. 2), 28 atoms in the conventional cell
Cell: a = 5.216 Å, b = 6.508 Å, c = 9.076 Å, α = 84.71 °, β = 77.93 °, γ = 85.56 °
K ×2 at 0.7716 0.1941 0.9305; neighbours 9 O at 2.71–3.09 Å
K ×2 at 0.6735 0.7257 0.4216; neighbours 10 O at 2.67–3.43 Å
Sb ×2 at 0.9637 0.7357 0.7288; neighbours 6 O at 1.90–2.02 Å
H ×2 at 0.3631 0.9280 0.7404; neighbours 1 O at 0.98 Å
H ×2 at 0.7946 0.4389 0.6199; neighbours 1 O at 0.99 Å
H ×2 at 0.3738 0.5376 0.7864; neighbours 1 O at 0.98 Å
H ×2 at 0.7882 0.6518 0.0051; neighbours 1 O at 0.97 Å
H ×2 at 0.7902 0.0634 0.5926; neighbours 1 O at 0.99 Å
O ×2 at 0.1561 0.7130 0.5281; neighbours 1 Sb at 1.90 Å, 3 K at 2.67–2.95 Å
O ×2 at 0.7415 0.7611 0.9327; neighbours 1 H at 0.97 Å, 1 Sb at 1.98 Å, 3 K at 2.71–3.09 Å
O ×2 at 0.1745 0.9535 0.7777; neighbours 1 H at 0.98 Å, 1 Sb at 1.99 Å, 3 K at 2.69–2.80 Å
O ×2 at 0.7253 0.5153 0.7107; neighbours 1 H at 0.99 Å, 1 Sb at 2.01 Å, 4 K at 2.79–3.43 Å
O ×2 at 0.7087 0.9572 0.6701; neighbours 1 H at 0.99 Å, 1 Sb at 2.00 Å, 3 K at 2.87–3.02 Å
O ×2 at 0.1866 0.5185 0.8258; neighbours 1 H at 0.98 Å, 1 Sb at 2.02 Å, 3 K at 2.81–3.09 Å
Volume 149.7 Å³ per formula unit, formation energy -489 kcal/mol

KH2Sb2Te2O4
Space group P-1 (No. 2), 66 atoms in the conventional cell
Cell: a = 5.669 Å, b = 15.690 Å, c = 15.781 Å, α = 118.48 °, β = 96.71 °, γ = 96.47 °
K ×2 at 0.8704 0.2434 0.0681; neighbours 9 O at 2.78–3.21 Å, 1 Te at 4.04 Å
K ×2 at 0.7931 0.9336 0.1865; neighbours 10 O at 2.71–3.41 Å, 1 Te at 3.90 Å
K ×2 at 0.5770 0.8122 0.7415; neighbours 9 O at 2.72–3.53 Å, 1 Te at 3.89 Å
Sb ×2 at 0.9837 0.3721 0.3474; neighbours 3 O at 1.99 Å
Sb ×2 at 0.6324 0.6553 0.0241; neighbours 3 O at 1.99 Å
Sb ×2 at 0.6001 0.9759 0.6266; neighbours 3 O at 1.99 Å
Sb ×2 at 0.4595 0.4131 0.2304; neighbours 3 O at 1.98–2.02 Å
Sb ×2 at 0.2232 0.7679 0.1809; neighbours 3 O at 1.98–2.02 Å
Sb ×2 at 0.0344 0.8169 0.5840; neighbours 3 O at 1.98–2.02 Å
Te ×2 at 0.5217 0.5808 0.4841; neighbours 2 Te at 2.80–3.18 Å, 1 K at 3.89 Å
Te ×2 at 0.0341 0.5134 0.0952; neighbours 2 Te at 2.80–3.16 Å, 1 K at 4.04 Å
Te ×2 at 0.9385 0.9050 0.4182; neighbours 2 Te at 2.79–3.17 Å, 1 K at 3.90 Å
Te ×2 at 0.0839 0.6013 0.3541; neighbours 3 Te at 2.86–3.18 Å
Te ×2 at 0.7273 0.6451 0.2441; neighbours 3 Te at 2.86–3.16 Å
Te ×2 at 0.4799 0.7557 0.3984; neighbours 3 Te at 2.86–3.17 Å
H ×2 at 0.3735 0.1883 0.0406; neighbours 1 O at 0.98 Å
H ×2 at 0.2907 0.9571 0.1518; neighbours 1 O at 0.99 Å
H ×2 at 0.0784 0.8583 0.8077; neighbours 1 O at 0.98 Å
H ×2 at 0.2812 0.0849 0.0301; neighbours 1 O at 0.96 Å
H ×2 at 0.3756 0.9541 0.0599; neighbours 1 O at 0.97 Å
H ×2 at 0.9753 0.9464 0.8834; neighbours 1 O at 0.97 Å
O ×2 at 0.1920 0.3336 0.2473; neighbours 2 Sb at 1.98 Å, 2 K at 2.78–2.83 Å
O ×2 at 0.9350 0.7578 0.0898; neighbours 2 Sb at 1.98 Å, 2 K at 2.71–2.83 Å
O ×2 at 0.8378 0.9098 0.6649; neighbours 2 Sb at 1.98 Å, 2 K at 2.77–2.85 Å
O ×2 at 0.3845 0.3142 0.0851; neighbours 2 Sb at 1.99–2.02 Å, 2 K at 2.93–3.08 Å
O ×2 at 0.3092 0.9151 0.2341; neighbours 2 Sb at 1.99–2.02 Å, 2 K at 2.95–3.02 Å
O ×2 at 0.0661 0.7674 0.6807; neighbours 2 Sb at 1.99–2.02 Å, 2 K at 2.84–3.09 Å
O ×2 at 0.6919 0.3326 0.2432; neighbours 2 Sb at 1.98 Å, 2 K at 2.72–2.81 Å
O ×2 at 0.4335 0.7572 0.0860; neighbours 2 Sb at 1.98 Å, 2 K at 2.81–2.85 Å
O ×2 at 0.3405 0.9119 0.6644; neighbours 2 Sb at 1.99 Å, 2 K at 2.72–2.76 Å
O ×2 at 0.3912 0.1187 0.0090; neighbours 2 H at 0.96–0.98 Å, 3 K at 2.82–3.53 Å
O ×2 at 0.2695 0.9828 0.1058; neighbours 2 H at 0.97–0.99 Å, 4 K at 2.90–3.41 Å
O ×2 at 0.0873 0.9025 0.8780; neighbours 2 H at 0.97 Å, 3 K at 2.82–3.22 Å
Volume 200.4 Å³ per formula unit, formation energy -301 kcal/mol

K3ScH6O6
Space group P1 (No. 1), 32 atoms in the conventional cell
Cell: a = 7.280 Å, b = 7.487 Å, c = 7.929 Å, α = 100.57 °, β = 90.80 °, γ = 94.00 °
K ×1 at 0.5526 0.1728 0.3664; neighbours 8 O at 2.59–3.20 Å, 2 H at 2.67–2.76 Å
K ×1 at 0.3787 0.7712 0.5097; neighbours 6 O at 2.53–2.93 Å, 1 H at 2.75 Å
K ×1 at 0.0636 0.3633 0.2720; neighbours 7 O at 2.59–3.09 Å
K ×1 at 0.6847 0.1324 0.9301; neighbours 6 O at 2.63–2.92 Å, 3 H at 2.71–2.79 Å
K ×1 at 0.9507 0.4936 0.7415; neighbours 4 O at 2.56–2.70 Å, 3 H at 2.66–2.69 Å
K ×1 at 0.2064 0.9029 0.1037; neighbours 7 O at 2.63–3.21 Å, 2 H at 2.77–2.86 Å
Sc ×1 at 0.5086 0.5694 0.0782; neighbours 6 O at 2.01–2.15 Å
Sc ×1 at 0.9363 0.9578 0.4544; neighbours 6 O at 2.06–2.09 Å
H ×1 at 0.1297 0.1157 0.8273
H ×1 at 0.1984 0.1616 0.8956; neighbours 1 K at 2.77 Å
H ×1 at 0.9079 0.8486 0.8164; neighbours 2 K at 2.66–2.79 Å
H ×1 at 0.8727 0.8286 0.8996; neighbours 3 K at 2.69–2.86 Å
H ×1 at 0.2298 0.4431 0.9396; neighbours 1 O at 0.96 Å
H ×1 at 0.2293 0.1799 0.5757; neighbours 1 O at 0.96 Å
H ×1 at 0.8501 0.5758 0.1230; neighbours 1 O at 0.97 Å
H ×1 at 0.7807 0.9527 0.1632; neighbours 1 O at 0.97 Å
H ×1 at 0.4766 0.3783 0.7254
H ×1 at 0.5580 0.3248 0.6989; neighbours 2 K at 2.67–2.72 Å
H ×1 at 0.7401 0.5988 0.5036; neighbours 1 K at 2.68 Å
H ×1 at 0.6546 0.5361 0.4848; neighbours 2 K at 2.75 Å
O ×1 at 0.0296 0.7154 0.3321; neighbours 1 O at 1.52 Å, 1 Sc at 2.06 Å, 3 K at 2.62–2.86 Å
O ×1 at 0.5653 0.8410 0.0501; neighbours 1 O at 1.51 Å, 1 Sc at 2.10 Å, 3 K at 2.63–3.20 Å
O ×1 at 0.6996 0.9915 0.5929; neighbours 1 O at 1.52 Å, 1 Sc at 2.06 Å, 3 K at 2.69–2.76 Å
O ×1 at 0.4146 0.4509 0.2732; neighbours 1 O at 1.52 Å, 1 Sc at 2.02 Å, 3 K at 2.59–2.79 Å
O ×1 at 0.8265 0.1643 0.6286; neighbours 1 O at 1.52 Å, 1 Sc at 2.09 Å, 3 K at 2.56–2.87 Å
O ×1 at 0.3938 0.3059 0.1113; neighbours 1 O at 1.52 Å, 1 Sc at 2.15 Å, 4 K at 2.69–3.21 Å
O ×1 at 0.0196 0.7208 0.5243; neighbours 1 O at 1.52 Å, 1 Sc at 2.08 Å, 3 K at 2.62–3.07 Å
O ×1 at 0.5172 0.8174 0.2293; neighbours 1 O at 1.51 Å, 1 Sc at 2.01 Å, 3 K at 2.53–2.68 Å
O ×1 at 0.8772 0.0385 0.2234; neighbours 1 H at 0.97 Å, 1 Sc at 2.08 Å, 4 K at 2.66–2.92 Å
O ×1 at 0.7754 0.4897 0.0389; neighbours 1 H at 0.97 Å, 1 Sc at 2.08 Å, 3 K at 2.69–3.09 Å
O ×1 at 0.1958 0.0975 0.4706; neighbours 1 H at 0.96 Å, 1 Sc at 2.09 Å, 4 K at 2.79–3.01 Å
O ×1 at 0.2756 0.5598 0.9161; neighbours 1 H at 0.96 Å, 1 Sc at 2.10 Å, 2 K at 2.69–2.80 Å
Volume 211.8 Å³ per formula unit, formation energy -480 kcal/mol

KH3Se2O6
Space group P2_1/c (No. 14), 48 atoms in the conventional cell
Cell: a = 6.218 Å, b = 16.147 Å, c = 6.160 Å, β = 91.77 °
K ×4 at 0.2512 0.5003 0.8152; neighbours 8 O at 2.69–2.97 Å
H ×4 at 0.4642 0.1771 0.5694; neighbours 1 O at 0.99 Å
H ×4 at 0.9711 0.3296 0.9381; neighbours 1 O at 1.02 Å
H ×4 at 0.2377 0.9864 0.8782; neighbours 1 O at 1.01 Å
Se ×4 at 0.2153 0.1501 0.8214; neighbours 3 O at 1.67–1.77 Å
Se ×4 at 0.6988 0.3489 0.6866; neighbours 3 O at 1.64–1.77 Å
O ×4 at 0.0753 0.1096 0.6115; neighbours 1 Se at 1.67 Å, 2 K at 2.74–2.79 Å
O ×4 at 0.5673 0.3888 0.8886; neighbours 1 Se at 1.64 Å, 2 K at 2.69–2.77 Å
O ×4 at 0.3709 0.0704 0.9030; neighbours 1 Se at 1.68 Å, 2 K at 2.90–2.97 Å
O ×4 at 0.8558 0.4351 0.6143; neighbours 1 H at 1.01 Å, 1 Se at 1.77 Å, 2 K at 2.90 Å
O ×4 at 0.4047 0.2118 0.6864; neighbours 1 H at 0.99 Å, 1 Se at 1.77 Å
O ×4 at 0.9061 0.2948 0.8152; neighbours 1 H at 1.02 Å, 1 Se at 1.73 Å
Volume 154.5 Å³ per formula unit, formation energy -327 kcal/mol

## KHSO4 polymorphs (±7 meV/atom)

A) Pbca, 94.5 Å³ per formula unit, energy above the lowest 0 meV/atom; a = 8.390 Å, b = 9.644 Å, c = 18.693 Å
   K: 9 O at 2.70–3.00 Å
   H: 1 O at 0.99 Å
   S: 4 O at 1.44–1.57 Å
   O: 1 S at 1.44–1.57 Å, 2 to 3 K at 2.70–3.00 Å, 0 to 1 H at 0.99 Å
B) P2_12_12_1, 107.2 Å³ per formula unit, energy above the lowest 362 meV/atom; a = 8.762 Å, b = 9.864 Å, c = 19.849 Å
   K: 8 to 10 O at 2.65–3.55 Å
   H: 1 O at 0.98–1.00 Å
   S: 2 to 4 O at 1.45–2.04 Å
   O: 0 to 1 S at 1.45–2.04 Å, 2 to 3 K at 2.65–3.55 Å, 0 to 1 O at 1.30–1.45 Å, 0 to 1 H at 0.98–1.00 Å